# Polymorphs of MgNd3 (computed, machine-learned potential, ±3 kJ/mol)

A) I4/mmm, 121.3 Å³ per formula unit, relative energy 2.0 kJ/mol
   Nd: 4 Mg at 3.48 Å, 12 Nd at 3.51–4.92 Å
   Nd: 14 Nd at 3.48–5.01 Å, 4 Mg at 3.51 Å
   Mg: 12 Nd at 3.48–3.51 Å
B) Pm-3m, 122.1 Å³ per formula unit, relative energy 0.0 kJ/mol
   Nd: 14 Nd at 3.51–4.96 Å, 4 Mg at 3.51 Å
   Mg: 12 Nd at 3.51 Å


# Crystal structures (±5 kJ/mol per atom)

MgNd4Pt
Space group F-43m (No. 216), 96 atoms in the conventional cell
Cell: a = 14.058 Å
Nd ×16 at 0.4012 0.9012 0.9012; neighbours 3 Pt at 2.90 Å, 3 Mg at 3.54 Å, 9 Nd at 3.61–3.93 Å
Nd ×24 at 0.5603 0.7500 0.7500; neighbours 2 Pt at 2.91 Å, 2 Mg at 3.61 Å, 10 Nd at 3.73–3.77 Å
Nd ×24 at 0.1855 0.0000 0.0000; neighbours 2 Mg at 3.40 Å, 2 Pt at 3.61 Å, 10 Nd at 3.61–3.73 Å
Mg ×16 at 0.6709 0.1709 0.6709; neighbours 3 Mg at 3.15 Å, 9 Nd at 3.40–3.61 Å
Pt ×16 at 0.1075 0.1075 0.6075; neighbours 9 Nd at 2.90–3.61 Å
Volume 173.6 Å³ per formula unit, formation energy -264 kJ/mol

MgNdPt
Space group P-62m (No. 189), 9 atoms in the conventional cell
Cell: a = 7.459 Å, c = 4.097 Å
Nd ×3 at 0.4133 0.4133 0.5000; neighbours 5 Pt at 3.04–3.08 Å, 6 Mg at 3.29–3.37 Å, 6 Nd at 3.89–4.10 Å
Mg ×3 at 0.0000 0.2408 0.0000; neighbours 4 Pt at 2.72–2.89 Å, 2 Mg at 3.11 Å, 6 Nd at 3.29–3.37 Å
Pt ×2 at 0.6667 0.3333 0.0000; neighbours 3 Mg at 2.89 Å, 6 Nd at 3.04 Å
Pt ×1 at 0.0000 0.0000 0.5000; neighbours 6 Mg at 2.72 Å, 3 Nd at 3.08 Å
Volume 65.8 Å³ per formula unit, formation energy -254 kJ/mol

MgNd4Rh
Space group F-43m (No. 216), 96 atoms in the conventional cell
Cell: a = 13.944 Å
Nd ×16 at 0.3465 0.3465 0.8465; neighbours 3 Rh at 2.88 Å, 3 Mg at 3.56 Å, 9 Nd at 3.58–3.81 Å
Nd ×24 at 0.6883 0.5000 0.5000; neighbours 2 Rh at 2.86 Å, 2 Mg at 3.60 Å, 10 Nd at 3.70–3.75 Å
Nd ×24 at 0.5639 0.2500 0.7500; neighbours 2 Mg at 3.38 Å, 2 Rh at 3.58 Å, 10 Nd at 3.58–3.70 Å
Mg ×16 at 0.5789 0.0789 0.5789; neighbours 3 Mg at 3.11 Å, 9 Nd at 3.38–3.60 Å
Rh ×16 at 0.6410 0.1410 0.1410; neighbours 9 Nd at 2.86–3.58 Å
Volume 169.4 Å³ per formula unit, formation energy -196 kJ/mol

MgNdRh
Space group Pnma (No. 62), 12 atoms in the conventional cell
Cell: a = 7.143 Å, b = 4.117 Å, c = 8.666 Å
Nd ×4 at 0.5338 0.2500 0.1782; neighbours 5 Rh at 2.93–3.11 Å, 6 Mg at 3.31–3.50 Å, 6 Nd at 3.74–4.12 Å
Mg ×4 at 0.6353 0.2500 0.5566; neighbours 4 Rh at 2.75–2.83 Å, 2 Mg at 2.99 Å, 6 Nd at 3.31–3.50 Å
Rh ×4 at 0.7527 0.2500 0.8682; neighbours 4 Mg at 2.75–2.83 Å, 5 Nd at 2.93–3.11 Å
Volume 63.7 Å³ per formula unit, formation energy -168 kJ/mol

Mg4Nd23Ru7
Space group P6_3mc (No. 186), 68 atoms in the conventional cell
Cell: a = 9.880 Å, c = 22.216 Å
Nd ×6 at 0.2079 0.4159 0.7188; neighbours 3 Ru at 2.78–3.64 Å, 10 Nd at 3.62–3.81 Å, 2 Mg at 3.63–3.65 Å
Nd ×6 at 0.7922 0.5844 0.9484; neighbours 2 Ru at 2.73–2.78 Å, 2 Mg at 3.62 Å, 10 Nd at 3.69–3.74 Å
Nd ×6 at 0.2087 0.4175 0.9922; neighbours 1 Mg at 3.38 Å, 11 Nd at 3.47–4.02 Å, 2 Ru at 3.53 Å
Nd ×6 at 0.8724 0.7447 0.6356; neighbours 4 Ru at 2.88–3.56 Å, 1 Mg at 3.38 Å, 10 Nd at 3.47–3.78 Å
Nd ×6 at 0.4592 0.9184 0.8555; neighbours 2 Mg at 3.39 Å, 2 Ru at 3.39–3.56 Å, 10 Nd at 3.51–3.73 Å
Nd ×2 at 0.0000 0.0000 0.0008; neighbours 3 Ru at 2.85 Å, 3 Mg at 3.56 Å, 9 Nd at 3.58–3.74 Å
Nd ×6 at 0.4591 0.9181 0.5845; neighbours 3 Ru at 2.86–2.94 Å, 11 Nd at 3.68–3.80 Å
Nd ×6 at 0.7928 0.5857 0.7810; neighbours 3 Ru at 2.87–2.91 Å, 9 Nd at 3.51–3.81 Å, 3 Mg at 3.57–3.61 Å
Nd ×2 at 0.6667 0.3333 0.6456; neighbours 3 Ru at 2.94 Å, 12 Nd at 3.53–4.02 Å
Mg ×2 at 0.0000 0.0000 0.7515; neighbours 3 Mg at 3.06 Å, 9 Nd at 3.38–3.63 Å
Mg ×6 at 0.1055 0.2109 0.8628; neighbours 3 Mg at 3.06–3.13 Å, 9 Nd at 3.38–3.65 Å
Ru ×6 at 0.5164 0.0327 0.7094; neighbours 9 Nd at 2.78–3.56 Å
Ru ×2 at 0.6667 0.3333 0.8690; neighbours 9 Nd at 2.78–3.56 Å
Ru ×6 at 0.1468 0.2937 0.5618; neighbours 9 Nd at 2.73–3.64 Å
Volume 939.1 Å³ per formula unit, formation energy -656 kJ/mol

MgNd2S4
Space group Pnma (No. 62), 28 atoms in the conventional cell
Cell: a = 12.884 Å, b = 3.924 Å, c = 13.599 Å
Nd ×4 at 0.6224 0.7500 0.0741; neighbours 6 S at 2.74–2.86 Å
Nd ×4 at 0.6319 0.7500 0.7073; neighbours 6 S at 2.70–2.91 Å
Mg ×4 at 0.6081 0.2500 0.4581; neighbours 5 S at 2.52–2.64 Å
S ×4 at 0.5030 0.2500 0.6145; neighbours 3 Mg at 2.52–2.62 Å, 2 Nd at 2.86 Å
S ×4 at 0.5237 0.7500 0.8858; neighbours 4 Nd at 2.77–2.86 Å
S ×4 at 0.7301 0.7500 0.2479; neighbours 3 Nd at 2.70–2.74 Å
S ×4 at 0.7689 0.2500 0.0148; neighbours 2 Mg at 2.64 Å, 3 Nd at 2.84–2.91 Å
Volume 171.9 Å³ per formula unit, formation energy -1402 kJ/mol


# Polymorphs of MgNd5 (±4 kJ/mol)

a) R32, 187.4 Å³ per formula unit, energy above the lowest 0.0 kJ/mol; a = 6.159 Å, c = 17.112 Å
   Nd (0.679, 0.012, 0.667): 2 Mg at 3.49 Å, 12 Nd at 3.49–4.92 Å
   Nd (0.333, 0.667, 0.832): 12 Nd at 3.52–4.92 Å, 3 Mg at 3.56 Å
   Mg (0.667, 0.333, 0.833): 12 Nd at 3.49–3.56 Å
b) Amm2, 188.6 Å³ per formula unit, energy above the lowest 0.4 kJ/mol; a = 5.733 Å, b = 3.619 Å, c = 18.183 Å
   Nd (0.500, 0.500, 0.497): 12 Nd at 3.52–3.65 Å
   Nd (0.500, 0.000, 0.325): 10 Nd at 3.42–4.70 Å, 4 Mg at 3.49 Å
   Nd (0.500, 0.500, 0.166): 12 Nd at 3.42–4.93 Å, 2 Mg at 3.55 Å
   Nd (0.000, 0.000, 0.445): 2 Mg at 3.49 Å, 12 Nd at 3.52–4.93 Å
   Nd (0.000, 0.000, 0.121): 2 Mg at 3.42 Å, 12 Nd at 3.49–4.70 Å
   Mg (0.000, 0.500, 0.281): 10 Nd at 3.42–3.55 Å


# MgNd4T, T = Co, Rh and Ir, space group F-43m (No. 216) (±0.05 eV/atom)

compound: MgNd4Co, MgNd4Rh, MgNd4Ir
a (Å): 13.808, 13.944, 13.975
volume per formula unit (Å³): 164.5, 169.4, 170.6
T–Nd distance (Å): 2.81, 2.86, 2.86
energy of formation (eV/atom): -0.113, -0.339, -0.353


# Mg2LNd, L = La, Pr, Pm, Sm, Ho, Er, Tm, Yb and Lu, space group Fm-3m (No. 225)

compound  a (Å)  L–Mg distance (Å)  formation energy (eV/atom)
Mg2LaNd   7.807  3.38               -0.120
Mg2PrNd   7.719  3.34               -0.123
Mg2PmNd   7.682  3.33               -0.119
Mg2SmNd   7.675  3.32               -0.116
Mg2HoNd   7.601  3.29               -0.112
Mg2ErNd   7.592  3.29               -0.107
Mg2TmNd   7.588  3.29               -0.102
Mg2YbNd   7.751  3.36               -0.090
Mg2LuNd   7.560  3.27               -0.098


# Crystal structures (±0.03 eV/atom)

### Nd2MnSb2O
Space group R-3m (No. 166), 18 atoms in the conventional cell
Cell: a = 3.763 Å, c = 31.566 Å
Nd ×6; neighbours 3 O at 2.56 Å, 3 Sb at 3.18 Å, 1 Mn at 3.91 Å
Mn ×3; neighbours 6 Sb at 2.69 Å, 2 Nd at 3.91 Å
Sb ×6; neighbours 3 Mn at 2.69 Å, 3 Nd at 3.18 Å
O ×3; neighbours 6 Nd at 2.56 Å
Volume 129.1 Å³ per formula unit, formation energy -1.317 eV/atom

---

### Nd2Mn3Sb3O14
Space group C2/m (No. 12), 44 atoms in the conventional cell
Cell: a = 12.270 Å, b = 7.302 Å, c = 7.244 Å, β = 124.40 °
Nd ×4; neighbours 8 O at 2.31–2.55 Å
Mn ×2; neighbours 6 O at 1.95–2.13 Å
Mn ×2; neighbours 8 O at 2.08–2.65 Å
Mn ×2; neighbours 8 O at 2.17–2.58 Å
Sb ×2; neighbours 6 O at 1.91–1.99 Å
Sb ×4; neighbours 6 O at 1.95–1.98 Å
O ×4; neighbours 2 Mn at 2.08–2.17 Å, 2 Nd at 2.31 Å
O ×4; neighbours 1 Sb at 1.91 Å, 1 Mn at 2.13 Å, 2 Nd at 2.45 Å
O ×4; neighbours 2 Sb at 1.98 Å, 2 Mn at 2.43–2.65 Å
O ×8; neighbours 1 Sb at 1.95 Å, 2 Mn at 1.95–2.58 Å, 1 Nd at 2.53 Å
O ×8; neighbours 2 Sb at 1.98 Å, 1 Mn at 2.52 Å, 1 Nd at 2.55 Å
Volume 267.8 Å³ per formula unit, formation energy -2.363 eV/atom

---

### NdMnSbO
Space group P4/nmm (No. 129), 8 atoms in the conventional cell
Cell: a = 4.152 Å, c = 9.358 Å
Nd ×2; neighbours 4 O at 2.35 Å, 5 Sb at 3.45–4.01 Å, 4 Mn at 4.14 Å
Mn ×2; neighbours 4 Sb at 2.72 Å, 4 Mn at 2.94 Å, 4 Nd at 4.14 Å
Sb ×2; neighbours 4 Mn at 2.72 Å, 5 Nd at 3.45–4.01 Å
O ×2; neighbours 4 Nd at 2.35 Å
Volume 80.7 Å³ per formula unit, formation energy -1.945 eV/atom
Same arrangement of atoms: LaMnSbO, CeMnSbO, ZnGdAsO

---

### Nd4MnSe6O
Space group P6_3mc (No. 186), 24 atoms in the conventional cell
Cell: a = 9.508 Å, c = 6.932 Å
Nd ×2; neighbours 1 O at 2.33 Å, 9 Se at 2.90–3.63 Å
Nd ×6; neighbours 1 O at 2.33 Å, 7 Se at 2.97–3.23 Å
Mn ×2; neighbours 6 Se at 2.66–2.82 Å
Se ×6; neighbours 6 Nd at 2.90–3.63 Å
Se ×6; neighbours 2 Mn at 2.66–2.82 Å, 4 Nd at 2.98–3.39 Å
O ×2; neighbours 4 Nd at 2.33 Å
Volume 271.3 Å³ per formula unit, formation energy -2.247 eV/atom
Same arrangement of atoms: Nd4FeS6O, Ce4MnSe6O, Sm4FeSe6O, La4FeSe6O


# Polymorphs of Nd2Mo4O15 (±14 kJ/mol)

A) P-1, 318.7 Å³ per formula unit, relative energy 7.6 kJ/mol; a = 7.375 Å, b = 7.483 Å, c = 11.680 Å, α = 88.9 °, β = 83.8 °, γ = 84.0 °
   Nd: 7 to 8 O at 2.32–2.70 Å
   Mo: 4 to 6 O at 1.68–2.36 Å
   O: 1 to 2 Mo at 1.68–2.36 Å, 0 to 2 Nd at 2.32–2.70 Å

B) P-1, 324.8 Å³ per formula unit, relative energy 0.0 kJ/mol; a = 9.427 Å, b = 10.973 Å, c = 11.518 Å, α = 104.3 °, β = 109.5 °, γ = 108.8 °
   Nd: 8 O at 2.33–2.69 Å
   Mo: 4 to 6 O at 1.71–2.25 Å
   O: 1 to 2 Mo at 1.71–2.25 Å, 0 to 2 Nd at 2.33–2.69 Å


# Crystal structure (±3 kJ/mol per atom)

NdMo8O14
Space group Aea2 (No. 41), 92 atoms in the conventional cell
Cell: a = 9.192 Å, b = 9.930 Å, c = 11.116 Å
Nd ×4 at 0.5000 0.5000 0.9993; neighbours 12 O at 2.37–3.11 Å
Mo ×8 at 0.3800 0.4242 0.6595; neighbours 5 O at 1.94–2.11 Å, 4 Mo at 2.67–2.72 Å
Mo ×8 at 0.8742 0.3373 0.8051; neighbours 6 O at 1.94–2.07 Å, 3 Mo at 2.59–2.73 Å
Mo ×8 at 0.8763 0.5825 0.9168; neighbours 5 O at 2.04–2.17 Å, 6 Mo at 2.70–2.80 Å
Mo ×8 at 0.1196 0.6604 0.0383; neighbours 5 O at 2.04–2.11 Å, 5 Mo at 2.59–2.76 Å
O ×8 at 0.7528 0.4184 0.6674; neighbours 3 Mo at 1.99–2.06 Å, 1 Nd at 3.05 Å
O ×4 at 0.0000 0.5000 0.7678; neighbours 4 Mo at 2.03–2.17 Å, 1 Nd at 2.98 Å
O ×4 at 0.0000 0.5000 0.2862; neighbours 2 Mo at 1.94 Å, 1 Nd at 2.37 Å
O ×8 at 0.0105 0.2371 0.9219; neighbours 3 Mo at 2.04–2.07 Å, 1 Nd at 2.51 Å
O ×8 at 0.7322 0.4244 0.9227; neighbours 3 Mo at 2.04 Å, 1 Nd at 2.42 Å
O ×8 at 0.7664 0.1554 0.0416; neighbours 3 Mo at 2.04–2.11 Å, 1 Nd at 2.69 Å
O ×8 at 0.2599 0.3270 0.7959; neighbours 3 Mo at 1.94–2.11 Å
O ×8 at 0.4872 0.7519 0.1648; neighbours 3 Mo at 1.98–2.07 Å, 1 Nd at 3.11 Å
Volume 253.7 Å³ per formula unit, formation energy -4729 kJ/mol